## Crystal structures (computed, ±3 kJ/mol per atom)

### SiO2
Space group P-1 (No. 2), 144 atoms in the conventional cell
Cell: a = 12.110 Å, b = 12.304 Å, c = 12.535 Å, α = 98.31 °, β = 105.21 °, γ = 97.92 °
Si: neighbours 4 to 5 O at 1.58–2.11 Å, 0 to 2 Si at 2.49–2.65 Å
O: neighbours 2 to 3 Si at 1.58–2.11 Å
Volume 36.5 Å³ per formula unit, formation energy -795 kJ/mol

---

### Na15Zn10Ta2P9S9O72
Space group P1 (No. 1), 117 atoms in the conventional cell
Cell: a = 8.767 Å, b = 8.797 Å, c = 21.601 Å, α = 89.12 °, β = 89.20 °, γ = 60.14 °
Na: neighbours 6 to 8 O at 2.24–3.04 Å
Ta: neighbours 6 O at 1.89–2.06 Å
Zn: neighbours 5 to 6 O at 1.92–2.34 Å
P: neighbours 4 O at 1.50–1.61 Å
S: neighbours 4 O at 1.45–1.52 Å
O: neighbours 0 to 1 P at 1.50–1.61 Å, 0 to 1 Zn at 1.92–2.34 Å, 0 to 3 Na at 2.24–3.04 Å, 0 to 1 S at 1.45–1.52 Å, 0 to 1 Ta at 1.89–2.06 Å
Volume 1444.7 Å³ per formula unit, formation energy -24801 kJ/mol

---

### La6Mn3O14
Space group Pc (No. 7), 46 atoms in the conventional cell
Cell: a = 5.477 Å, b = 5.461 Å, c = 21.001 Å, β = 104.83 °
La ×2 at 0.4299 0.0124 0.6760; neighbours 9 O at 2.40–3.23 Å
La ×2 at 0.0765 0.0136 0.3170; neighbours 9 O at 2.42–3.12 Å
La ×2 at 0.2651 0.9889 0.5077; neighbours 12 O at 2.48–3.14 Å
La ×2 at 0.5578 0.5051 0.8190; neighbours 9 O at 2.22–3.07 Å
La ×2 at 0.9037 0.5110 0.1768; neighbours 9 O at 2.41–3.29 Å
La ×2 at 0.7692 0.5088 0.0090; neighbours 12 O at 2.47–3.19 Å
Mn ×2 at 0.6543 0.9986 0.9043; neighbours 6 O at 1.89–2.31 Å
Mn ×2 at 0.8537 0.0115 0.0969; neighbours 6 O at 1.84–2.08 Å
Mn ×2 at 0.1479 0.5063 0.4037; neighbours 6 O at 1.80–2.09 Å
O ×2 at 0.8761 0.2354 0.8848; neighbours 2 Mn at 1.89–2.02 Å, 4 La at 2.42–3.19 Å
O ×2 at 0.4003 0.2386 0.9018; neighbours 2 Mn at 1.90–1.97 Å, 4 La at 2.57–3.00 Å
O ×2 at 0.6029 0.2305 0.5861; neighbours 1 Mn at 1.88 Å, 4 La at 2.50–2.61 Å
O ×2 at 0.0870 0.2351 0.5969; neighbours 1 Mn at 1.86 Å, 4 La at 2.48–2.68 Å
O ×2 at 0.4239 0.2443 0.4186; neighbours 2 Mn at 1.91–2.05 Å, 4 La at 2.65–2.77 Å
O ×2 at 0.8963 0.2467 0.4004; neighbours 2 Mn at 1.90–1.97 Å, 4 La at 2.56–2.97 Å
O ×2 at 0.0987 0.2487 0.1090; neighbours 1 Mn at 1.84 Å, 4 La at 2.45–2.84 Å
O ×2 at 0.6077 0.2474 0.0954; neighbours 1 Mn at 1.86 Å, 4 La at 2.49–2.63 Å
O ×2 at 0.8021 0.0449 0.0050; neighbours 2 Mn at 1.89–2.08 Å, 4 La at 2.53–2.96 Å
O ×2 at 0.9213 0.0161 0.6987; neighbours 1 Mn at 2.08 Å, 5 La at 2.42–2.94 Å
O ×2 at 0.4905 0.0468 0.2923; neighbours 1 Mn at 2.31 Å, 5 La at 2.40–3.12 Å
O ×2 at 0.1944 0.5425 0.4914; neighbours 1 Mn at 1.80 Å, 4 La at 2.47–3.09 Å
O ×2 at 0.0826 0.5270 0.8017; neighbours 1 Mn at 2.09 Å, 5 La at 2.53–2.99 Å
O ×2 at 0.5227 0.5601 0.2125; neighbours 5 La at 2.22–3.29 Å
Volume 303.6 Å³ per formula unit, formation energy -6959 kJ/mol